Mixtures of solids and their lowest-energy products at 0 K (calculated)

PbBr2 + Hg: no products of lower energy found

HfSe2 + ReSe2: no products of lower energy found

HgS + Zn -> Hg + ZnS
Formation energies (kcal/mol): HgS -11.6; Zn 0.0; Hg 0.0; ZnS -48.3.
ΔE = 1×(0.0) + 1×(-48.3) − 1×(-11.6) − 1×(0.0) ≈ -37 ± 2 kcal/mol

Ce2Te3 + 3 Ca -> 2 Ce + 3 CaTe
Formation energies (kcal/mol): Ce2Te3 -203.59; Ca 0.00; Ce 0.00; CaTe -87.36.
ΔE = 2×(0.00) + 3×(-87.36) − 1×(-203.59) − 3×(0.00) ≈ -58 ± 7 kcal/mol

RbCl + Fe: no products of lower energy found

MgBr2 + YbBr3: no products of lower energy found

Crystal structures of PbSbBrO2 (±7 meV/atom)

a) I4mm, 94.8 Å³ per formula unit, energy above the lowest 64 meV/atom
   Sb: 4 O at 2.15 Å
   Pb: 4 O at 2.43 Å, 4 Br at 3.26 Å
   Br: 4 Pb at 3.26 Å
   O: 2 Sb at 2.15 Å, 2 Pb at 2.43 Å
b) Cmcm, 96.4 Å³ per formula unit, energy above the lowest 0 meV/atom
   Sb: 4 O at 2.10 Å
   Pb: 4 O at 2.50 Å, 4 Br at 3.19–3.33 Å
   Br: 4 Pb at 3.19–3.33 Å
   O: 2 Sb at 2.10 Å, 2 Pb at 2.50 Å

Relaxed crystal structure (±3 kJ/mol per atom)

KPb2Br5
Space group P2_1/c (No. 14), 32 atoms in the conventional cell
Cell: a = 9.157 Å, b = 8.300 Å, c = 12.925 Å, β = 90.08 °
K ×4 at 0.5085 0.0518 0.8283; neighbours 9 Br at 3.33–3.96 Å
Pb ×4 at 0.0137 0.0018 0.8240; neighbours 8 Br at 2.98–3.67 Å
Pb ×4 at 0.2560 0.0711 0.5056; neighbours 7 Br at 2.95–3.26 Å
Br ×4 at 0.7629 0.8107 0.7210; neighbours 3 Pb at 3.09–3.33 Å, 2 K at 3.35–3.37 Å
Br ×4 at 0.7648 0.1525 0.3123; neighbours 3 Pb at 2.98–3.67 Å, 2 K at 3.40–3.53 Å
Br ×4 at 0.2239 0.0380 0.0022; neighbours 3 Pb at 3.01–3.26 Å, 2 K at 3.37–3.45 Å
Br ×4 at 0.9566 0.1650 0.5986; neighbours 4 Pb at 2.98–3.25 Å
Br ×4 at 0.5431 0.3191 0.0813; neighbours 2 Pb at 2.95–3.00 Å, 3 K at 3.33–3.96 Å
Volume 245.6 Å³ per formula unit, formation energy -928 kJ/mol

Crystal structures of PbBr2 (±0.5 kcal/mol)

1) Pnma, 88.9 Å³ per formula unit, relative energy 0.0 kcal/mol; a = 7.984 Å, b = 4.680 Å, c = 9.519 Å
   Pb (0.233, 0.250, 0.914): 7 Br at 2.92–3.27 Å
   Br (0.017, 0.250, 0.161): 3 Pb at 2.92–3.16 Å
   Br (0.858, 0.750, 0.420): 4 Pb at 2.99–3.27 Å
2) Cmce, 105.7 Å³ per formula unit, relative energy 3.4 kcal/mol; a = 4.452 Å, b = 7.499 Å, c = 12.659 Å
   Pb (0.000, 0.000, 0.500): 6 Br at 3.02 Å
   Br (0.500, 0.163, 0.630): 3 Pb at 3.02 Å
3) P4_2/mnm, 111.1 Å³ per formula unit, relative energy 3.9 kcal/mol; a = 7.014 Å, c = 4.516 Å
   Pb (0.000, 0.000, 0.000): 6 Br at 2.98–3.00 Å
   Br (0.301, 0.301, 0.000): 3 Pb at 2.98–3.00 Å

Crystal structures of PbC2N4S2Br2 (±7 kJ/mol)

1) P2_1, 241.9 Å³ per formula unit, relative energy 19.7 kJ/mol
   Pb: 1 N at 2.69 Å, 4 Br at 2.70–3.25 Å, 1 S at 2.76 Å
   C: 2 N at 1.17–1.33 Å
   S: 1 N at 1.56–1.60 Å, 0 to 1 Pb at 2.76 Å
   Br: 2 Pb at 2.70–3.25 Å
   N: 1 C at 1.17–1.33 Å, 0 to 1 S at 1.56–1.60 Å, 0 to 1 Pb at 2.69 Å

2) P2_1, 234.3 Å³ per formula unit, relative energy 0.0 kJ/mol
   Pb: 2 N at 2.46–2.79 Å, 3 Br at 2.75–3.63 Å, 1 S at 2.95 Å
   C: 2 N at 1.17–1.37 Å, 0 to 1 S at 1.61 Å
   S: 0 to 1 C at 1.61 Å, 0 to 1 Pb at 2.95 Å, 0 to 1 N at 1.68 Å, 0 to 1 Br at 2.23 Å
   Br: 0 to 1 S at 2.23 Å, 0 to 3 Pb at 2.75–3.63 Å
   N: 0 to 1 N at 1.30 Å, 1 C at 1.17–1.37 Å, 0 to 1 Pb at 2.46–2.79 Å, 0 to 1 S at 1.68 Å

Mixtures of solids and their lowest-energy products at 0 K

PbBr2 + PdBr2: no products of lower energy found
CoBr2 + TcBr4: no products of lower energy found
CrF3 + Pb: no products of lower energy found

PbBr2 + Sr = Pb + SrBr2   -445 ± 8 kJ/mol
In2S3 + 2 P2S3 = P + In2P3S9   -93 ± 50 kJ/mol
ZrBr4 + TbBr3: no products of lower energy found
Rh2S3 + Yb2S3: no products of lower energy found

Relaxed crystal structures (±1.2 kcal/mol per atom)

### PbHBrO
Space group Pnma (No. 62), 16 atoms in the conventional cell
Cell: a = 7.303 Å, b = 4.062 Å, c = 9.914 Å
H ×4 at 0.7986 0.2500 0.6176; neighbours 1 O at 0.97 Å
Pb ×4 at 0.6979 0.2500 0.9171; neighbours 3 O at 2.38–2.43 Å, 5 Br at 3.17–3.44 Å
Br ×4 at 0.5549 0.7500 0.6800; neighbours 5 Pb at 3.17–3.44 Å
O ×4 at 0.8777 0.2500 0.5394; neighbours 1 H at 0.97 Å, 3 Pb at 2.38–2.43 Å
Volume 73.5 Å³ per formula unit, formation energy -101 kcal/mol

---

### Lu3Ru
Space group Pnma (No. 62), 16 atoms in the conventional cell
Cell: a = 7.189 Å, b = 8.849 Å, c = 6.111 Å
Lu ×8 at 0.1767 0.5618 0.3347; neighbours 3 Ru at 2.80–3.05 Å, 11 Lu at 3.33–3.83 Å
Lu ×4 at 0.0390 0.7500 0.8748; neighbours 3 Ru at 2.67–3.76 Å, 12 Lu at 3.41–3.90 Å
Ru ×4 at 0.3842 0.7500 0.0367; neighbours 9 Lu at 2.67–3.76 Å
Volume 97.2 Å³ per formula unit, formation energy -30 kcal/mol

---

### SrCaAl4
Space group F-43m (No. 216), 24 atoms in the conventional cell
Cell: a = 8.129 Å
Sr ×4 at 0.5000 0.5000 0.0000; neighbours 12 Al at 3.37 Å, 4 Ca at 3.52 Å
Ca ×4 at 0.7500 0.7500 0.2500; neighbours 12 Al at 3.37 Å, 4 Sr at 3.52 Å
Al ×16 at 0.6249 0.8751 0.8751; neighbours 6 Al at 2.87 Å, 3 Ca at 3.37 Å, 3 Sr at 3.37 Å
Volume 134.3 Å³ per formula unit, formation energy -41 kcal/mol
Same arrangement of atoms: YbCu4Au, DyErMn4, DyCu4Ag, ZrNi4Zn

---

### Co3NiO8
Space group P6_3mc (No. 186), 24 atoms in the conventional cell
Cell: a = 5.544 Å, c = 8.404 Å
Co ×6 at 0.1676 0.8324 0.2083; neighbours 6 O at 1.83–1.88 Å
Ni ×2 at 0.3333 0.6667 0.4844; neighbours 6 O at 1.86–1.90 Å
O ×6 at 0.1650 0.8350 0.6026; neighbours 2 Co at 1.83 Å, 1 Ni at 1.90 Å
O ×6 at 0.0391 0.5196 0.3411; neighbours 1 Ni at 1.86 Å, 2 Co at 1.88 Å
O ×2 at 0.3333 0.6667 0.0950; neighbours 3 Co at 1.85 Å
O ×2 at 0.0000 0.0000 0.3225; neighbours 3 Co at 1.87 Å
Volume 111.9 Å³ per formula unit, formation energy -243 kcal/mol
Same arrangement of atoms: Co3TeO8, Co3MnO8, Co3TiO8, Co3WO8

Relaxed crystal structure (±0.03 eV per atom)

### MgPb6Te4Br4O12
Space group P1 (No. 1), 27 atoms in the conventional cell
Cell: a = 5.585 Å, b = 8.815 Å, c = 13.292 Å, α = 97.14 °, β = 101.20 °, γ = 107.23 °
Mg ×1 at 0.4308 0.6485 0.9595; neighbours 2 O at 1.97–1.99 Å, 2 Br at 2.50–2.56 Å
Te ×1 at 0.4263 0.9418 0.8744; neighbours 4 O at 1.90–2.09 Å
Te ×1 at 0.6224 0.0930 0.1486; neighbours 2 O at 1.95 Å
Te ×1 at 0.4329 0.2989 0.5940; neighbours 3 O at 1.86–1.89 Å
Te ×1 at 0.5751 0.7331 0.4218; neighbours 3 O at 1.84–1.89 Å
Pb ×1 at 0.9518 0.1654 0.7505; neighbours 4 O at 2.32–2.54 Å, 2 Br at 3.27–3.48 Å
Pb ×1 at 0.0558 0.8497 0.2557; neighbours 4 O at 2.34–2.49 Å, 3 Br at 3.39–3.55 Å
Pb ×1 at 0.7774 0.7217 0.7702; neighbours 5 O at 2.30–2.85 Å, 2 Br at 3.36–3.45 Å
Pb ×1 at 0.2934 0.3184 0.2820; neighbours 3 O at 2.31 Å, 3 Br at 3.17–3.45 Å
Pb ×1 at 0.2390 0.8802 0.5951; neighbours 8 O at 2.35–3.04 Å, 1 Br at 3.29 Å
Pb ×1 at 0.7734 0.1349 0.4324; neighbours 8 O at 2.46–3.00 Å, 2 Br at 3.46–3.71 Å
Br ×1 at 0.5280 0.3978 0.8839; neighbours 1 Mg at 2.56 Å, 2 Pb at 3.27–3.45 Å
Br ×1 at 0.3954 0.6255 0.1419; neighbours 1 Mg at 2.50 Å, 3 Pb at 3.45–3.55 Å
Br ×1 at 0.0652 0.5077 0.6380; neighbours 4 Pb at 3.29–3.71 Å
Br ×1 at 0.9226 0.5014 0.3502; neighbours 4 Pb at 3.17–3.46 Å
O ×1 at 0.1050 0.9498 0.7666; neighbours 1 Te at 2.09 Å, 3 Pb at 2.30–2.59 Å
O ×1 at 0.5565 0.9311 0.7517; neighbours 1 Te at 1.91 Å, 3 Pb at 2.35–2.54 Å
O ×1 at 0.9278 0.0930 0.2489; neighbours 1 Te at 1.95 Å, 3 Pb at 2.31–2.76 Å
O ×1 at 0.4200 0.0927 0.2529; neighbours 1 Te at 1.95 Å, 3 Pb at 2.31–2.69 Å
O ×1 at 0.1851 0.7434 0.8840; neighbours 1 Te at 1.90 Å, 1 Mg at 1.99 Å, 1 Pb at 2.42 Å
O ×1 at 0.6788 0.8331 0.9248; neighbours 1 Mg at 1.97 Å, 1 Te at 1.99 Å, 1 Pb at 2.40 Å
O ×1 at 0.3424 0.2632 0.4485; neighbours 1 Te at 1.86 Å, 3 Pb at 2.31–3.00 Å
O ×1 at 0.6565 0.7859 0.5652; neighbours 1 Te at 1.84 Å, 3 Pb at 2.78–3.04 Å
O ×1 at 0.1251 0.1460 0.6059; neighbours 1 Te at 1.89 Å, 3 Pb at 2.32–2.69 Å
O ×1 at 0.5967 0.1395 0.5999; neighbours 1 Te at 1.89 Å, 3 Pb at 2.46–2.60 Å
O ×1 at 0.8735 0.8826 0.4000; neighbours 1 Te at 1.89 Å, 3 Pb at 2.37–2.98 Å
O ×1 at 0.3955 0.8823 0.3998; neighbours 1 Te at 1.89 Å, 3 Pb at 2.34–2.90 Å
Volume 601.5 Å³ per formula unit, formation energy -31.87 eV per formula unit

Crystal structures of PbBr2O6 (±6 kJ/mol)

A) C2/c, 144.4 Å³ per formula unit, energy above the lowest 0.0 kJ/mol; a = 12.134 Å, b = 7.525 Å, c = 8.268 Å, β = 130.1 °
   Pb (0.000, 0.158, 0.750): 10 O at 2.56–3.02 Å
   Br (0.308, 0.987, 0.313): 3 O at 1.65 Å
   O (0.141, 0.063, 0.155): 1 Br at 1.65 Å, 2 Pb at 2.70–2.83 Å
   O (0.408, 0.170, 0.417): 1 Br at 1.66 Å, 1 Pb at 2.61 Å
   O (0.819, 0.403, 0.509): 1 Br at 1.66 Å, 2 Pb at 2.56–3.02 Å
B) Pbcn, 136.2 Å³ per formula unit, energy above the lowest 12.6 kJ/mol; a = 14.752 Å, b = 6.044 Å, c = 6.111 Å
   Pb (0.500, 0.271, 0.750): 8 O at 2.54–2.78 Å
   Br (0.657, 0.218, 0.223): 3 O at 1.62–1.69 Å
   O (0.585, 0.605, 0.601): 1 Br at 1.69 Å, 2 Pb at 2.54–2.59 Å
   O (0.590, 0.902, 0.911): 1 Br at 1.68 Å, 2 Pb at 2.67–2.78 Å
   O (0.727, 0.628, 0.858): 1 Br at 1.62 Å